## Mixtures of solids and their lowest-energy products at 0 K (computed)

NiBr2 + TbBr3: no products of lower energy found
3 PbS2 + 4 Sm → 3 Pb + 2 Sm2S3   -487 ± 10 kcal/mol

* * *

## Relaxed crystal structures (±0.03 eV/atom)

Pb3Te2Br2O6
Space group C2/m (No. 12), 52 atoms in the conventional cell
Cell: a = 16.723 Å, b = 5.642 Å, c = 10.921 Å, β = 103.79 °
Te ×4 at 0.3989 0.0000 0.4503; neighbours 4 O at 1.94–2.04 Å
Te ×4 at 0.1303 0.0000 0.0863; neighbours 3 O at 1.86–1.88 Å
Pb ×4 at 0.2414 0.5000 0.2939; neighbours 4 O at 2.41–2.57 Å, 4 Br at 3.27–3.30 Å
Pb ×4 at 0.4751 0.5000 0.2988; neighbours 5 O at 2.38–2.68 Å, 3 Br at 3.34–3.37 Å
Pb ×4 at 0.3359 0.0000 0.1101; neighbours 8 O at 2.49–2.97 Å, 1 Br at 3.33 Å
Br ×4 at 0.1816 0.0000 0.4001; neighbours 4 Pb at 3.28–3.37 Å
Br ×4 at 0.0406 0.5000 0.1920; neighbours 4 Pb at 3.27–3.34 Å
O ×8 at 0.3684 0.2318 0.3166; neighbours 1 Te at 1.94 Å, 3 Pb at 2.38–2.57 Å
O ×4 at 0.5000 0.2138 0.5000; neighbours 2 Te at 2.04 Å, 2 Pb at 2.68 Å
O ×4 at 0.1141 0.0000 0.9119; neighbours 1 Te at 1.86 Å, 3 Pb at 2.43–2.97 Å
O ×8 at 0.2113 0.2382 0.1145; neighbours 1 Te at 1.88 Å, 3 Pb at 2.41–2.81 Å
Volume 250.2 Å³ per formula unit, formation energy -1.181 eV/atom

Pr2Br2O
Space group R-3m (No. 166), 15 atoms in the conventional cell
Cell: a = 3.776 Å, c = 29.074 Å
Pr ×6 at 0.3333 0.6667 0.5445; neighbours 3 O at 2.54 Å, 3 Br at 2.95 Å
Br ×6 at 0.0000 0.0000 0.7202; neighbours 3 Pr at 2.95 Å
O ×3 at 0.6667 0.3333 0.8333; neighbours 6 Pr at 2.54 Å
Volume 119.7 Å³ per formula unit, formation energy -2.383 eV/atom
Same arrangement of atoms: Lu2CCl2, Er2Br2O

PrBr3O6
Space group P2/c (No. 13), 20 atoms in the conventional cell
Cell: a = 5.804 Å, b = 6.457 Å, c = 10.898 Å, β = 108.50 °
Pr ×2 at 0.0000 0.3562 0.7500; neighbours 6 O at 2.32–2.38 Å
Br ×2 at 0.5000 0.9559 0.7500; neighbours 2 O at 1.72 Å
Br ×4 at 0.1648 0.8295 0.9451; neighbours 2 O at 1.71–1.73 Å
O ×4 at 0.3274 0.1175 0.8111; neighbours 1 Br at 1.72 Å, 1 Pr at 2.37 Å
O ×4 at 0.9658 0.2876 0.9522; neighbours 1 Br at 1.71 Å, 1 Pr at 2.32 Å
O ×4 at 0.2473 0.6383 0.8561; neighbours 1 Br at 1.73 Å, 1 Pr at 2.38 Å
Volume 193.6 Å³ per formula unit, formation energy -0.696 eV/atom

Pr7Br3O18
Space group P6_3/m (No. 176), 56 atoms in the conventional cell
Cell: a = 15.577 Å, c = 4.271 Å
Pr ×6 at 0.5379 0.8821 0.2500; neighbours 7 O at 2.33–3.26 Å, 3 Br at 3.02–3.20 Å
Pr ×6 at 0.8627 0.1274 0.2500; neighbours 10 O at 2.42–2.74 Å, 2 Br at 4.00 Å
Pr ×2 at 0.6667 0.3333 0.2500; neighbours 12 O at 2.41–3.10 Å
Br ×6 at 0.5611 0.6194 0.2500; neighbours 5 Pr at 3.02–4.00 Å
O ×6 at 0.8342 0.3631 0.2500; neighbours 1 O at 1.49 Å, 3 Pr at 2.33–2.41 Å
O ×6 at 0.7101 0.9352 0.2500; neighbours 1 O at 1.47 Å, 4 Pr at 2.38–2.74 Å
O ×6 at 0.8121 0.9530 0.2500; neighbours 1 O at 1.47 Å, 3 Pr at 2.42–2.51 Å
O ×6 at 0.8193 0.2611 0.2500; neighbours 1 O at 1.49 Å, 4 Pr at 2.43–3.10 Å
O ×6 at 0.7432 0.7880 0.2500; neighbours 3 Pr at 2.46–2.53 Å
O ×6 at 0.4290 0.7006 0.2500; neighbours 4 Pr at 2.46–3.26 Å
Volume 448.8 Å³ per formula unit, formation energy -2.007 eV/atom

* * *

## BrO4 polymorphs (±7 meV/atom)

1) P2_1, 104.9 Å³ per formula unit, relative energy 33 meV/atom; a = 5.403 Å, b = 12.651 Å, c = 6.172 Å, β = 96.1 °
   Br: 0 to 1 O at 1.67 Å, 1 Br at 2.39 Å
   O: 0 to 2 O at 1.21–1.27 Å, 0 to 1 Br at 1.67 Å

2) P2_1, 90.9 Å³ per formula unit, relative energy 0 meV/atom; a = 6.190 Å, b = 9.304 Å, c = 6.716 Å, β = 109.9 °
   Br: 2 O at 1.63–1.66 Å
   O: 0 to 1 Br at 1.63–1.66 Å, 0 to 1 O at 1.21 Å

* * *

## Isostructural T3BrO, T = Li, Na, K and Rb, Pm-3m (No. 221) (±0.7 kcal/mol per atom)

compound,a (Å),volume per formula unit (Å³),formation energy (kcal/mol)
Li3BrO,3.933,60.8,-222
Na3BrO,4.528,92.8,-186
K3BrO,5.159,137.3,-176
Rb3BrO,5.422,159.4,-169